## Relaxed crystal structures (computed, from a machine-learned potential, ±0.05 eV/atom)

CsZrN5O15
Space group P2_1/c (No. 14), 88 atoms in the conventional cell
Cell: a = 7.416 Å, b = 11.449 Å, c = 15.366 Å, β = 112.57 °
Cs ×4 at 0.6419 0.2360 0.4994; neighbours 15 O at 3.06–4.04 Å
Zr ×4 at 0.8073 0.5844 0.7718; neighbours 10 O at 2.24–2.39 Å
N ×4 at 0.9199 0.5527 0.1013; neighbours 3 O at 1.20–1.29 Å
N ×4 at 0.0419 0.8511 0.1828; neighbours 3 O at 1.19–1.28 Å
N ×4 at 0.5280 0.4747 0.6206; neighbours 3 O at 1.20–1.29 Å
N ×4 at 0.5599 0.5327 0.8590; neighbours 3 O at 1.20–1.28 Å
N ×4 at 0.2056 0.3195 0.7026; neighbours 3 O at 1.20–1.29 Å
O ×4 at 0.7758 0.5778 0.3063; neighbours 1 N at 1.20 Å
O ×4 at 0.0928 0.8465 0.2726; neighbours 1 N at 1.28 Å, 1 Zr at 2.26 Å, 1 Cs at 3.43 Å
O ×4 at 0.1269 0.1028 0.8588; neighbours 1 N at 1.28 Å, 1 Zr at 2.25 Å, 1 Cs at 4.04 Å
O ×4 at 0.4562 0.9913 0.4003; neighbours 1 N at 1.20 Å, 2 Cs at 3.23 Å
O ×4 at 0.9997 0.5771 0.1888; neighbours 1 N at 1.27 Å, 1 Zr at 2.27 Å
O ×4 at 0.4028 0.0641 0.0507; neighbours 1 N at 1.20 Å, 2 Cs at 3.17–3.82 Å
O ×4 at 0.1898 0.3832 0.9565; neighbours 1 N at 1.20 Å, 1 Cs at 3.44 Å
O ×4 at 0.8595 0.1842 0.8572; neighbours 1 N at 1.19 Å, 1 Cs at 3.30 Å
O ×4 at 0.2922 0.2652 0.7809; neighbours 1 N at 1.29 Å, 1 Zr at 2.24 Å, 1 Cs at 3.36 Å
O ×4 at 0.6599 0.0442 0.3366; neighbours 1 N at 1.28 Å, 1 Zr at 2.28 Å, 1 Cs at 3.37 Å
O ×4 at 0.9710 0.4524 0.0810; neighbours 1 N at 1.29 Å, 1 Zr at 2.27 Å, 1 Cs at 3.14 Å
O ×4 at 0.1007 0.2528 0.6363; neighbours 1 N at 1.27 Å, 1 Zr at 2.33 Å, 1 Cs at 3.25 Å
O ×4 at 0.4172 0.1356 0.6653; neighbours 1 N at 1.27 Å, 1 Zr at 2.30 Å, 1 Cs at 3.72 Å
O ×4 at 0.4865 0.0761 0.8466; neighbours 1 N at 1.29 Å, 1 Zr at 2.24 Å, 1 Cs at 3.06 Å
O ×4 at 0.6848 0.0779 0.1682; neighbours 1 N at 1.26 Å, 1 Zr at 2.39 Å, 1 Cs at 3.28 Å
Volume 301.2 Å³ per formula unit, formation energy -0.899 eV/atom

---

Cs3P6N11
Space group P4_132 (No. 213), 80 atoms in the conventional cell
Cell: a = 10.614 Å
Cs ×8 at 0.9788 0.9788 0.9788; neighbours 10 N at 3.02–3.97 Å
Cs ×4 at 0.8750 0.1250 0.6250; neighbours 14 N at 3.31–4.07 Å
P ×24 at 0.6811 0.4568 0.5479; neighbours 4 N at 1.59–1.70 Å
N ×8 at 0.5551 0.5551 0.5551; neighbours 3 P at 1.70 Å, 2 Cs at 3.31–3.97 Å
N ×12 at 0.6250 0.3154 0.5654; neighbours 2 P at 1.63 Å, 4 Cs at 3.39–3.44 Å
N ×24 at 0.2746 0.0073 0.3374; neighbours 2 P at 1.59–1.62 Å, 3 Cs at 3.02–4.07 Å
Volume 298.9 Å³ per formula unit, formation energy -0.693 eV/atom

---

CsRbN
Space group F-43m (No. 216), 12 atoms in the conventional cell
Cell: a = 7.197 Å
Cs ×4 at 0.0000 0.0000 0.5000; neighbours 4 N at 3.12 Å
Rb ×4 at 0.0000 0.0000 0.0000; neighbours 4 N at 3.12 Å
N ×4 at 0.7500 0.7500 0.2500; neighbours 4 Rb at 3.12 Å, 4 Cs at 3.12 Å
Volume 93.2 Å³ per formula unit, formation energy 0.704 eV/atom

## Crystal structures of CsN3 (±0.6 kcal/mol)

A) P4/mmm, 87.5 Å³ per formula unit, energy above the lowest 1.8 kcal/mol; a = 3.942 Å, c = 5.633 Å
   Cs (0.000, 0.000, 0.500): 16 N at 3.23–3.96 Å
   N (0.500, 0.500, 0.000): 2 N at 1.18 Å, 8 Cs at 3.96 Å
   N (0.500, 0.500, 0.790): 1 N at 1.18 Å, 4 Cs at 3.23 Å
B) I4/mcm, 83.2 Å³ per formula unit, energy above the lowest 0.0 kcal/mol; a = 6.460 Å, c = 7.976 Å
   Cs (0.000, 0.000, 0.250): 16 N at 3.23–3.80 Å
   N (0.129, 0.629, 0.000): 1 N at 1.18 Å, 4 Cs at 3.23 Å
   N (0.500, 0.000, 0.500): 2 N at 1.18 Å, 8 Cs at 3.80 Å

## Crystal structures of Cs3NO4 (±5 kJ/mol)

a) Pbca, 165.5 Å³ per formula unit, relative energy 0.0 kJ/mol
   Cs: 7 O at 2.85–4.01 Å
   Cs: 8 O at 2.93–3.55 Å
   Cs: 8 O at 2.98–3.99 Å
   N: 4 O at 1.38 Å
   O: 1 N at 1.38 Å, 5 Cs at 2.87–3.99 Å
   O: 1 N at 1.38 Å, 6 Cs at 2.88–4.01 Å
   O: 1 N at 1.39 Å, 6 Cs at 2.85–3.46 Å
   O: 1 N at 1.39 Å, 6 Cs at 2.95–3.55 Å

b) Pnma, 158.8 Å³ per formula unit, relative energy 2.8 kJ/mol
   Cs: 7 O at 2.90–3.65 Å
   Cs: 8 O at 2.97–3.41 Å
   N: 4 O at 1.39 Å
   O: 1 N at 1.39 Å, 6 Cs at 2.93–3.65 Å
   O: 1 N at 1.39 Å, 6 Cs at 2.97–3.41 Å
   O: 1 N at 1.39 Å, 5 Cs at 2.90–3.00 Å